# Relaxed crystal structure (calculated, from a machine-learned potential, ±0.03 eV per atom)

VPO4
Space group Pnma (No. 62), 24 atoms in the conventional cell
Cell: a = 9.853 Å, b = 5.720 Å, c = 4.829 Å
V ×4 at 0.2328 0.2500 0.0302; neighbours 6 O at 1.91–2.08 Å
P ×4 at 0.4068 0.2500 0.5982; neighbours 4 O at 1.50–1.57 Å
O ×4 at 0.6220 0.7500 0.7075; neighbours 1 P at 1.50 Å, 1 V at 1.91 Å
O ×8 at 0.1671 0.9569 0.2488; neighbours 1 P at 1.57 Å, 2 V at 2.05–2.08 Å
O ×4 at 0.5571 0.2500 0.6521; neighbours 1 P at 1.50 Å, 1 V at 1.94 Å
Volume 68.0 Å³ per formula unit, formation energy -15.38 eV per formula unit

* * *

# Relaxed crystal structures (±0.05 eV per atom)

Tl4Br3Cl
Space group P4/mmm (No. 123), 8 atoms in the conventional cell
Cell: a = 3.886 Å, c = 15.546 Å
Tl ×2 at 0.5000 0.5000 0.8816
Tl ×2 at 0.5000 0.5000 0.3730
Br ×2 at 0.0000 0.0000 0.2457
Br ×1 at 0.0000 0.0000 0.5000
Cl ×1 at 0.0000 0.0000 0.0000
Volume 234.8 Å³ per formula unit, formation energy -7.22 eV per formula unit

Li2Cu2F5
Space group Pnma (No. 62), 36 atoms in the conventional cell
Cell: a = 15.469 Å, b = 2.878 Å, c = 8.394 Å
Li ×4 at 0.0436 0.7500 0.6181
Li ×4 at 0.1068 0.7500 0.2846
Cu ×4 at 0.0769 0.2500 0.9541
Cu ×4 at 0.2099 0.2500 0.5511
F ×4 at 0.0183 0.2500 0.7642
F ×4 at 0.0750 0.2500 0.4535
F ×4 at 0.1388 0.2500 0.1407
F ×4 at 0.1712 0.7500 0.6830
F ×4 at 0.2315 0.7500 0.4067
Volume 93.4 Å³ per formula unit, formation energy -20.56 eV per formula unit

CaAs
Space group Pbca (No. 61), 16 atoms in the conventional cell
Cell: a = 5.611 Å, b = 7.886 Å, c = 9.271 Å
Ca ×8 at 0.3693 0.6941 0.1152
As ×8 at 0.3603 0.5220 0.3954
Volume 51.3 Å³ per formula unit, formation energy -2.20 eV per formula unit